## Polymorphs of Na5LiNi2C2P2O14 (calculated, ±17 kJ/mol)

A) Pm, 288.1 Å³ per formula unit, energy above the lowest 0.0 kJ/mol
   Na: 6 to 7 O at 2.22–2.89 Å
   Li: 4 O at 1.99–2.15 Å
   Ni: 5 to 6 O at 2.01–2.15 Å
   P: 4 O at 1.52–1.55 Å
   C: 3 O at 1.27–1.29 Å
   O: 0 to 1 C at 1.27–1.29 Å, 0 to 1 Li at 1.99–2.15 Å, 2 to 4 Na at 2.22–2.89 Å, 0 to 1 Ni at 2.01–2.15 Å, 0 to 1 P at 1.52–1.55 Å

B) P1, 285.6 Å³ per formula unit, energy above the lowest 1.7 kJ/mol
   Na: 6 to 7 O at 2.23–2.77 Å
   Li: 4 O at 2.03–2.25 Å
   Ni: 6 O at 2.01–2.25 Å
   P: 4 O at 1.52–1.55 Å
   C: 3 O at 1.28 Å
   O: 0 to 1 C at 1.28 Å, 0 to 1 Li at 2.03–2.25 Å, 1 to 4 Na at 2.23–2.77 Å, 0 to 1 Ni at 2.01–2.25 Å, 0 to 1 P at 1.52–1.55 Å

* * *

## Polymorphs of Na5Mn2C4AsO16 (±4 kcal/mol)

A) P1, 329.6 Å³ per formula unit, relative energy 0.0 kcal/mol; a = 9.556 Å, b = 9.576 Å, c = 9.791 Å, α = 118.5 °, β = 92.5 °, γ = 117.3 °
   Na: 6 to 8 O at 2.28–3.03 Å
   Mn: 6 O at 1.88–2.22 Å
   As: 4 O at 1.65–1.71 Å
   C: 3 O at 1.25–1.32 Å
   O: 0 to 1 C at 1.25–1.32 Å, 0 to 1 Mn at 1.88–2.22 Å, 0 to 4 Na at 2.28–3.03 Å, 0 to 1 As at 1.65–1.71 Å
B) P1, 334.7 Å³ per formula unit, relative energy 3.2 kcal/mol; a = 9.461 Å, b = 9.463 Å, c = 9.997 Å, α = 117.9 °, β = 118.0 °, γ = 90.2 °
   Na: 5 to 6 O at 2.12–2.94 Å
   Mn: 6 O at 1.90–2.29 Å
   As: 4 O at 1.67–1.69 Å
   C: 3 O at 1.25–1.31 Å
   O: 0 to 1 C at 1.25–1.31 Å, 0 to 1 Mn at 1.90–2.29 Å, 1 to 3 Na at 2.12–2.94 Å, 0 to 1 As at 1.67–1.69 Å

* * *

## Polymorphs of Na5Ni2C4PO16

a) C2/c, 310.5 Å³ per formula unit, energy above the lowest 2.6 kcal/mol
   Na: 6 to 8 O at 2.25–2.96 Å
   Ni: 6 O at 1.86–2.13 Å
   P: 4 O at 1.51–1.55 Å
   C: 3 O at 1.27–1.31 Å
   O: 0 to 1 P at 1.51–1.55 Å, 1 to 4 Na at 2.25–2.96 Å, 0 to 1 C at 1.27–1.31 Å, 0 to 1 Ni at 1.86–2.13 Å
b) P1, 317.7 Å³ per formula unit, energy above the lowest 0.0 kcal/mol
   Na: 6 to 8 O at 2.23–3.02 Å
   Ni: 6 O at 1.86–2.14 Å
   P: 4 O at 1.51–1.55 Å
   C: 3 O at 1.27–1.31 Å
   O: 0 to 1 P at 1.51–1.55 Å, 1 to 3 Na at 2.23–3.02 Å, 0 to 1 C at 1.27–1.31 Å, 0 to 1 Ni at 1.86–2.14 Å

* * *

## Polymorphs of Na5SbO5 (±7 meV/atom)

1) C2/m, 141.0 Å³ per formula unit, relative energy 2 meV/atom; a = 10.711 Å, b = 4.368 Å, c = 6.359 Å, β = 108.6 °
   Na (0.321, 0.000, 0.142): 5 O at 2.24–2.39 Å
   Na (0.301, 0.000, 0.677): 5 O at 2.26–2.49 Å
   Na (0.500, 0.500, 0.500): 4 O at 2.20–2.32 Å
   Sb (0.000, 0.000, 0.000): 6 O at 1.96–2.18 Å
   O (0.368, 0.500, 0.155): 1 Sb at 1.96 Å, 5 Na at 2.20–2.38 Å
   O (0.357, 0.500, 0.708): 1 Sb at 1.99 Å, 5 Na at 2.26–2.49 Å
   O (0.500, 0.000, 0.000): 2 Sb at 2.18 Å, 4 Na at 2.37–2.44 Å

2) C2, 143.7 Å³ per formula unit, relative energy 0 meV/atom; a = 10.604 Å, b = 4.515 Å, c = 6.342 Å, β = 108.8 °
   Na (0.677, 0.001, 0.357): 5 O at 2.27–2.37 Å
   Na (0.698, 0.004, 0.822): 5 O at 2.30–2.48 Å
   Na (0.000, 0.990, 0.000): 4 O at 2.19–2.32 Å
   Sb (0.000, 0.035, 0.500): 5 O at 1.96–2.00 Å
   O (0.632, 0.495, 0.346): 1 Sb at 1.96 Å, 5 Na at 2.19–2.37 Å
   O (0.644, 0.498, 0.793): 1 Sb at 2.00 Å, 5 Na at 2.30–2.48 Å
   O (0.000, 0.473, 0.500): 1 Sb at 1.98 Å, 4 Na at 2.34–2.41 Å

* * *

## Polymorphs of Na5U5O18 (±4 kcal/mol)

1) P-1, 394.9 Å³ per formula unit, energy above the lowest 0.3 kcal/mol; a = 6.844 Å, b = 11.489 Å, c = 11.494 Å, α = 117.1 °, β = 96.2 °, γ = 95.3 °
   Na: 6 to 8 O at 2.31–2.88 Å
   U: 6 to 7 O at 1.84–2.75 Å
   O: 1 to 3 U at 1.84–2.75 Å, 1 to 3 Na at 2.31–2.88 Å

2) P2_1/c, 394.9 Å³ per formula unit, energy above the lowest 0.0 kcal/mol; a = 6.830 Å, b = 19.645 Å, c = 12.641 Å, β = 111.4 °
   Na: 7 to 8 O at 2.32–2.89 Å
   U: 6 to 7 O at 1.84–2.71 Å
   O: 1 to 3 U at 1.84–2.71 Å, 1 to 3 Na at 2.32–2.89 Å

* * *

## Polymorphs of Na5VO4 (±1.5 kcal/mol)

1) Pbca, 139.3 Å³ per formula unit, energy above the lowest 4.5 kcal/mol; a = 5.937 Å, b = 17.947 Å, c = 10.456 Å
   Na: 4 to 6 O at 2.21–2.98 Å
   V: 4 O at 1.88–1.92 Å
   O: 1 V at 1.88–1.92 Å, 5 to 6 Na at 2.21–2.98 Å
2) Pmmn, 142.4 Å³ per formula unit, energy above the lowest 0.0 kcal/mol; a = 7.192 Å, b = 7.371 Å, c = 5.373 Å
   Na: 4 O at 2.30–2.41 Å
   V: 4 O at 1.91–1.93 Å
   O: 1 V at 1.91–1.93 Å, 5 Na at 2.30–2.41 Å
3) Pbca, 141.4 Å³ per formula unit, energy above the lowest 0.4 kcal/mol; a = 10.216 Å, b = 10.589 Å, c = 10.459 Å
   Na: 4 O at 2.26–2.47 Å
   V: 4 O at 1.91–1.94 Å
   O: 1 V at 1.91–1.94 Å, 5 Na at 2.26–2.47 Å